Relaxed crystal structure (computed, ±0.05 eV per atom)

Lu2CoGe2
Space group C2/m (No. 12), 20 atoms in the conventional cell
Cell: a = 10.154 Å, b = 4.123 Å, c = 9.884 Å, β = 117.45 °
Lu ×4 at 0.8125 0.0000 0.8872; neighbours 6 Ge at 2.85–2.99 Å, 2 Co at 3.00 Å, 9 Lu at 3.41–4.12 Å
Lu ×4 at 0.4947 0.5000 0.6684; neighbours 7 Ge at 2.86–3.15 Å, 4 Co at 2.92–3.08 Å, 7 Lu at 3.38–4.12 Å
Co ×4 at 0.2257 0.5000 0.3485; neighbours 4 Ge at 2.36–2.55 Å, 6 Lu at 2.92–3.08 Å
Ge ×4 at 0.5168 0.0000 0.8779; neighbours 1 Co at 2.45 Å, 1 Ge at 2.59 Å, 7 Lu at 2.86–2.99 Å
Ge ×4 at 0.6510 0.0000 0.5625; neighbours 3 Co at 2.36–2.55 Å, 1 Ge at 2.73 Å, 6 Lu at 2.85–3.15 Å
Volume 91.8 Å³ per formula unit, formation energy −4.17 eV per formula unit